Relaxed crystal structures (calculated, ±0.03 eV/atom)

### Cu3NiCr8S16
Space group R3m (No. 160), 84 atoms in the conventional cell
Cell: a = 6.924 Å, c = 33.919 Å
Cr ×3 at 0.3333 0.6667 0.4177; neighbours 6 S at 2.36–2.40 Å
Cr ×3 at 0.6667 0.3333 0.5829; neighbours 6 S at 2.37 Å
Cr ×9 at 0.0010 0.5005 0.5000; neighbours 6 S at 2.37–2.40 Å
Cr ×9 at 0.3366 0.1683 0.6664; neighbours 6 S at 2.37–2.40 Å
Cu ×3 at 0.0000 0.0000 0.5627; neighbours 4 S at 2.25 Å
Cu ×3 at 0.0000 0.0000 0.4376; neighbours 4 S at 2.24 Å
Cu ×3 at 0.3333 0.6667 0.6041; neighbours 4 S at 2.25 Å
Ni ×3 at 0.6667 0.3333 0.3957; neighbours 4 S at 2.23 Å
S ×3 at 0.6667 0.3333 0.4613; neighbours 1 Ni at 2.23 Å, 3 Cr at 2.40 Å
S ×3 at 0.0000 0.0000 0.6291; neighbours 1 Cu at 2.25 Å, 3 Cr at 2.38 Å
S ×9 at 0.0182 0.5091 0.3741; neighbours 1 Ni at 2.23 Å, 3 Cr at 2.40 Å
S ×9 at 0.3529 0.1765 0.5402; neighbours 1 Cu at 2.25 Å, 3 Cr at 2.37 Å
S ×3 at 0.0000 0.0000 0.3714; neighbours 1 Cu at 2.25 Å, 3 Cr at 2.37 Å
S ×3 at 0.3333 0.6667 0.5379; neighbours 1 Cu at 2.25 Å, 3 Cr at 2.37 Å
S ×9 at 0.6471 0.8236 0.4597; neighbours 1 Cu at 2.24 Å, 3 Cr at 2.36 Å
S ×9 at 0.9799 0.4899 0.6261; neighbours 1 Cu at 2.25 Å, 3 Cr at 2.37 Å
Volume 469.4 Å³ per formula unit, formation energy -0.779 eV/atom
Same arrangement of atoms: Zn3Cr8FeSe16, Co3NiCr8S16, Zn3CdAl8S16, ZnCu3Cr8Se16

---

### Na14Ti4Sn4Si11SO48
Space group P1 (No. 1), 246 atoms in the conventional cell
Cell: a = 8.883 Å, b = 15.384 Å, c = 21.733 Å, α = 89.86 °, β = 89.90 °, γ = 89.98 °
Na: neighbours 6 to 8 O at 2.28–3.05 Å
Ti: neighbours 6 O at 1.82–2.29 Å
Si: neighbours 4 O at 1.60–1.64 Å
Sn: neighbours 6 O at 1.95–2.31 Å
S: neighbours 4 O at 1.45–1.49 Å
O: neighbours 0 to 1 S at 1.45–1.49 Å, 0 to 1 Ti at 1.82–2.29 Å, 0 to 3 Na at 2.28–3.05 Å, 0 to 1 Si at 1.60–1.64 Å, 0 to 1 Sn at 1.95–2.31 Å
Volume 989.9 Å³ per formula unit, formation energy -2.692 eV/atom

---

### Ba3GaSe4Cl
Space group Pnma (No. 62), 36 atoms in the conventional cell
Cell: a = 12.661 Å, b = 9.830 Å, c = 8.669 Å
Ba ×4 at 0.4926 0.2500 0.0821; neighbours 2 Cl at 3.09–4.00 Å, 6 Se at 3.14–3.28 Å
Ba ×8 at 0.6699 0.9806 0.4235; neighbours 2 Cl at 3.31–3.58 Å, 7 Se at 3.34–3.74 Å
Ga ×4 at 0.6099 0.2500 0.6874; neighbours 4 Se at 2.35–2.39 Å
Se ×8 at 0.4233 0.9579 0.1874; neighbours 1 Ga at 2.35 Å, 5 Ba at 3.14–3.74 Å
Se ×4 at 0.2953 0.2500 0.8615; neighbours 1 Ga at 2.39 Å, 5 Ba at 3.15–3.61 Å
Se ×4 at 0.5066 0.2500 0.4581; neighbours 1 Ga at 2.38 Å, 5 Ba at 3.26–3.37 Å
Cl ×4 at 0.7304 0.2500 0.1609; neighbours 6 Ba at 3.09–4.00 Å
Volume 269.7 Å³ per formula unit, formation energy -2.079 eV/atom